Crystal structures (calculated, machine-learned potential, ±0.05 eV per atom)

Pd2US4
Space group I4_1/a (No. 88), 28 atoms in the conventional cell, origin choice 2
Cell: a = 6.707 Å, c = 11.794 Å
U ×4 at 0.5000 0.7500 0.1250; neighbours 8 S at 2.79–2.85 Å
Pd ×8 at 0.0000 0.5000 0.0000; neighbours 4 S at 2.32–2.33 Å
S ×16 at 0.3034 0.3955 0.0729; neighbours 2 Pd at 2.32–2.33 Å, 2 U at 2.79–2.85 Å
Volume 132.6 Å³ per formula unit, formation energy -7.18 eV per formula unit
Same arrangement of atoms: Ni2YO4, YCr2O4, CdCu2O4, Pd2GdO4

---

LiMn2F7
Space group C2/c (No. 15), 40 atoms in the conventional cell
Cell: a = 16.641 Å, b = 4.935 Å, c = 5.439 Å, β = 90.56 °
Li ×4 at 0.7500 0.7500 0.5000; neighbours 6 F at 2.00–2.14 Å
Mn ×8 at 0.6047 0.2430 0.7044; neighbours 6 F at 1.82–2.14 Å
F ×8 at 0.5724 0.0894 0.4159; neighbours 2 Mn at 1.82–2.08 Å
F ×8 at 0.6402 0.5876 0.4925; neighbours 2 Mn at 1.87–2.14 Å, 1 Li at 2.00 Å
F ×8 at 0.7054 0.8990 0.1861; neighbours 1 Mn at 1.82 Å, 2 Li at 2.00–2.14 Å
F ×4 at 0.0000 0.8859 0.7500; neighbours 2 Mn at 1.90 Å
Volume 111.6 Å³ per formula unit, formation energy -28.24 eV per formula unit

---

Pt5InP
Space group P4/mmm (No. 123), 7 atoms in the conventional cell
Cell: a = 3.930 Å, c = 6.966 Å
In ×1 at 0.5000 0.5000 0.0000; neighbours 12 Pt at 2.78–2.85 Å
P ×1 at 0.0000 0.0000 0.5000; neighbours 8 Pt at 2.42 Å
Pt ×4 at 0.0000 0.5000 0.2971; neighbours 2 P at 2.42 Å, 7 Pt at 2.78–2.85 Å, 2 In at 2.85 Å
Pt ×1 at 0.0000 0.0000 0.0000; neighbours 4 In at 2.78 Å, 8 Pt at 2.85 Å
Volume 107.6 Å³ per formula unit, formation energy -3.12 eV per formula unit
Same arrangement of atoms: Pt5AgP, Pt5HgP, Pt5AlP, Pt5SiSn

---

Fe3O5F
Space group P2/m (No. 10), 18 atoms in the conventional cell
Cell: a = 4.552 Å, b = 2.883 Å, c = 13.627 Å, β = 92.26 °
Fe ×1 at 0.5000 0.0000 0.5000; neighbours 6 O at 1.87–1.90 Å
Fe ×2 at 0.4655 0.0000 0.8428; neighbours 4 O at 1.88–1.98 Å, 2 F at 2.03 Å
Fe ×2 at 0.0120 0.5000 0.6610; neighbours 5 O at 1.88–1.99 Å, 1 F at 2.15 Å
Fe ×1 at 0.0000 0.5000 0.0000; neighbours 6 O at 1.87 Å
O ×2 at 0.7136 0.5000 0.0943; neighbours 3 Fe at 1.87 Å
O ×2 at 0.6815 0.5000 0.4388; neighbours 3 Fe at 1.87–1.99 Å
O ×2 at 0.8046 0.0000 0.5999; neighbours 3 Fe at 1.90 Å
O ×2 at 0.8127 0.0000 0.2706; neighbours 3 Fe at 1.88–1.96 Å
O ×2 at 0.8117 0.0000 0.9360; neighbours 3 Fe at 1.87–1.98 Å
F ×2 at 0.6845 0.5000 0.7705; neighbours 3 Fe at 2.03–2.15 Å
Volume 89.3 Å³ per formula unit, formation energy -13.75 eV per formula unit

---

Be2P2O7
Space group C2/c (No. 15), 44 atoms in the conventional cell
Cell: a = 6.682 Å, b = 7.699 Å, c = 8.854 Å, β = 109.15 °
Be ×8 at 0.3703 0.6446 0.0663; neighbours 4 O at 1.58–1.71 Å
P ×8 at 0.7233 0.3083 0.2896; neighbours 4 O at 1.49–1.60 Å
O ×8 at 0.7916 0.9801 0.1375; neighbours 1 P at 1.49 Å, 1 Be at 1.58 Å
O ×8 at 0.3877 0.6896 0.3951; neighbours 1 P at 1.50 Å, 1 Be at 1.58 Å
O ×8 at 0.7592 0.3208 0.1256; neighbours 1 P at 1.55 Å, 2 Be at 1.66–1.71 Å
O ×4 at 0.0000 0.7128 0.2500; neighbours 2 P at 1.60 Å
Volume 107.6 Å³ per formula unit, formation energy -29.98 eV per formula unit

---

MgCo4Sb2O12
Space group Cm (No. 8), 38 atoms in the conventional cell
Cell: a = 5.004 Å, b = 8.645 Å, c = 9.315 Å, β = 90.66 °
Mg ×2 at 0.4230 0.0000 0.2478; neighbours 6 O at 2.09–2.17 Å
Co ×4 at 0.5668 0.1671 0.9876; neighbours 6 O at 1.89–1.99 Å
Co ×4 at 0.4268 0.6666 0.5018; neighbours 6 O at 1.90–1.95 Å
Sb ×2 at 0.0622 0.0000 0.9724; neighbours 6 O at 1.94–2.05 Å
Sb ×2 at 0.4283 0.0000 0.5475; neighbours 6 O at 1.95–2.07 Å
O ×2 at 0.7989 0.0000 0.6156; neighbours 2 Co at 1.90 Å, 1 Sb at 1.95 Å
O ×2 at 0.7232 0.0000 0.0942; neighbours 2 Co at 1.92 Å, 1 Sb at 2.05 Å, 1 Mg at 2.09 Å
O ×2 at 0.4175 0.0000 0.8780; neighbours 2 Co at 1.92 Å, 1 Sb at 1.99 Å
O ×4 at 0.3879 0.6764 0.8823; neighbours 2 Co at 1.89 Å, 1 Sb at 1.94 Å
O ×2 at 0.1105 0.0000 0.4036; neighbours 2 Co at 1.94 Å, 1 Sb at 2.07 Å, 1 Mg at 2.15 Å
O ×4 at 0.5816 0.1569 0.4037; neighbours 2 Co at 1.94 Å, 1 Sb at 2.06 Å, 1 Mg at 2.13 Å
O ×4 at 0.2436 0.1841 0.6152; neighbours 2 Co at 1.90 Å, 1 Sb at 1.95 Å
O ×4 at 0.2429 0.1608 0.0954; neighbours 2 Co at 1.92–1.99 Å, 1 Sb at 2.01 Å, 1 Mg at 2.17 Å
Volume 201.4 Å³ per formula unit, formation energy -28.73 eV per formula unit

---

MnH4C2O6
Space group C2/c (No. 15), 52 atoms in the conventional cell
Cell: a = 11.593 Å, b = 5.647 Å, c = 9.511 Å, β = 125.47 °
Mn ×4 at 0.5000 0.0629 0.2500; neighbours 6 O at 2.17–2.19 Å
H ×8 at 0.2699 0.6134 0.3491; neighbours 1 O at 0.98 Å
H ×8 at 0.1712 0.6598 0.1483; neighbours 1 O at 0.97 Å
C ×8 at 0.5508 0.5640 0.3504; neighbours 2 O at 1.25 Å, 1 C at 1.56 Å
O ×8 at 0.5884 0.7618 0.4230; neighbours 1 C at 1.25 Å, 1 Mn at 2.17 Å
O ×8 at 0.5873 0.3663 0.4240; neighbours 1 C at 1.25 Å, 1 Mn at 2.18 Å
O ×8 at 0.3160 0.0612 0.2597; neighbours 2 H at 0.97 Å, 1 Mn at 2.19 Å
Volume 126.8 Å³ per formula unit, formation energy -17.72 eV per formula unit

---

NaEuV4O12
Space group Cm (No. 8), 36 atoms in the conventional cell
Cell: a = 9.876 Å, b = 6.452 Å, c = 7.682 Å, β = 91.44 °
Na ×2 at 0.9714 0.0000 0.5217; neighbours 6 O at 2.33–2.85 Å
Eu ×2 at 0.4377 0.0000 0.9986; neighbours 8 O at 2.34–2.43 Å
V ×4 at 0.7029 0.7518 0.2828; neighbours 5 O at 1.65–2.48 Å
V ×4 at 0.7158 0.7579 0.7751; neighbours 5 O at 1.65–2.26 Å
O ×4 at 0.5521 0.7684 0.1855; neighbours 1 V at 1.65 Å, 1 Eu at 2.34 Å
O ×4 at 0.5506 0.2323 0.8015; neighbours 1 V at 1.65 Å, 1 Eu at 2.42 Å, 1 Na at 2.85 Å
O ×2 at 0.2855 0.0000 0.2345; neighbours 2 V at 1.86 Å, 1 Eu at 2.38 Å
O ×2 at 0.7897 0.0000 0.2919; neighbours 2 V at 1.82 Å, 1 Na at 2.48 Å
O ×2 at 0.7779 0.0000 0.6880; neighbours 2 V at 1.81 Å, 1 Na at 2.33 Å
O ×2 at 0.2905 0.0000 0.7403; neighbours 2 V at 1.84 Å, 1 Eu at 2.43 Å
O ×4 at 0.2793 0.2772 0.9789; neighbours 2 V at 1.68–2.48 Å, 1 Eu at 2.38 Å
O ×4 at 0.6676 0.7132 0.4887; neighbours 2 V at 1.65–2.26 Å, 1 Na at 2.40 Å
Volume 244.7 Å³ per formula unit, formation energy -45.01 eV per formula unit